## Crystal structures (calculated, from a machine-learned potential, ±5 kJ/mol per atom)

### CeAl3
Space group P6_3/mmc (No. 194), 8 atoms in the conventional cell
Cell: a = 6.434 Å, c = 4.595 Å
Ce ×2 at 0.6667 0.3333 0.7500
Al ×6 at 0.7134 0.8567 0.7500
Volume 82.4 Å³ per formula unit, formation energy -197 kJ/mol
Same arrangement of atoms: PuGa3, NdAl3, LaAl3

---

### Ba2V3HO9
Space group P2_1/m (No. 11), 30 atoms in the conventional cell
Cell: a = 7.847 Å, b = 6.124 Å, c = 9.138 Å, β = 113.16 °
Ba ×2 at 0.1795 0.7500 0.5901
Ba ×2 at 0.7609 0.7500 0.7554
V ×2 at 0.5000 0.0000 0.0000
V ×2 at 0.4508 0.2500 0.6652
V ×2 at 0.9379 0.7500 0.1729
H ×2 at 0.2230 0.7500 0.9723
O ×4 at 0.4933 0.0103 0.7803
O ×4 at 0.0010 0.9709 0.2934
O ×2 at 0.6922 0.7500 0.0486
O ×2 at 0.2270 0.2500 0.5418
O ×2 at 0.3232 0.7500 0.9334
O ×2 at 0.5744 0.2500 0.5520
O ×2 at 0.0531 0.7500 0.0515
Volume 201.8 Å³ per formula unit, formation energy -3989 kJ/mol

---

### MgNi2Ti2O6
Space group P1 (No. 1), 11 atoms in the conventional cell
Cell: a = 4.934 Å, b = 5.383 Å, c = 5.499 Å, α = 62.90 °, β = 64.96 °, γ = 66.72 °
Mg ×1 at 0.5647 0.4131 0.7493
Ti ×1 at 0.2679 0.1574 0.4990
Ti ×1 at 0.6735 0.7206 0.0630
Ni ×1 at 0.9761 0.1929 0.0882
Ni ×1 at 0.9359 0.7907 0.5039
O ×1 at 0.2112 0.3899 0.6936
O ×1 at 0.5449 0.3774 0.1439
O ×1 at 0.3199 0.9439 0.2377
O ×1 at 0.8839 0.0090 0.7589
O ×1 at 0.4966 0.8301 0.7075
O ×1 at 0.8793 0.5414 0.3383
Volume 114.0 Å³ per formula unit, formation energy -2488 kJ/mol